Relaxed crystal structures (calculated, ±0.05 eV per atom)

K2LiGaF6
Space group Fm-3m (No. 225), 40 atoms in the conventional cell
Cell: a = 7.880 Å
K ×8 at 0.2500 0.2500 0.7500
Li ×4 at 0.0000 0.0000 0.5000
Ga ×4 at 0.0000 0.5000 0.5000
F ×24 at 0.7394 0.0000 0.5000
Volume 122.3 Å³ per formula unit, formation energy -31.44 eV per formula unit
Same arrangement of atoms: Ba2TbWO6, Rb2LaAuCl6, Eu2FeNbO6, Ba2FeMoO6

VC6N9
Space group Cmcm (No. 63), 64 atoms in the conventional cell
Cell: a = 6.996 Å, b = 10.604 Å, c = 11.431 Å
V ×4 at 0.0000 0.3191 0.7500
C ×8 at 0.8395 0.6047 0.7500
C ×16 at 0.3430 0.6367 0.4287
N ×4 at 0.0000 0.5397 0.7500
N ×8 at 0.6946 0.6586 0.7500
N ×8 at 0.0000 0.1385 0.4886
N ×16 at 0.1973 0.6369 0.3794
Volume 212.0 Å³ per formula unit, formation energy 5.74 eV per formula unit

NbNOF4
Space group P-1 (No. 2), 14 atoms in the conventional cell
Cell: a = 4.106 Å, b = 7.452 Å, c = 8.060 Å, α = 70.33 °, β = 83.41 °, γ = 85.21 °
Nb ×2 at 0.9756 0.3252 0.8151
N ×2 at 0.4864 0.9290 0.5510
O ×2 at 0.4459 0.3791 0.7640
F ×2 at 0.9148 0.1591 0.6996
F ×2 at 0.7835 0.3594 0.0213
F ×2 at 0.9701 0.5678 0.6496
F ×2 at 0.2424 0.1292 0.9627
Volume 115.2 Å³ per formula unit, formation energy -15.06 eV per formula unit

* * *

Relaxed crystal structure (±0.7 kcal/mol per atom)

CaSnS3
Space group P1 (No. 1), 30 atoms in the conventional cell
Cell: a = 6.855 Å, b = 6.889 Å, c = 16.729 Å, α = 90.29 °, β = 93.32 °, γ = 118.85 °
Ca ×1 at 0.0123 0.0911 0.2631; neighbours 6 S at 2.79–2.93 Å
Ca ×1 at 0.9683 0.8831 0.7456; neighbours 7 S at 2.81–3.15 Å
Ca ×1 at 0.7014 0.4333 0.4219; neighbours 6 S at 2.73–3.07 Å
Ca ×1 at 0.2933 0.5308 0.5783; neighbours 6 S at 2.74–3.12 Å
Ca ×1 at 0.2618 0.5931 0.9145; neighbours 6 S at 2.75–2.93 Å
Ca ×1 at 0.6372 0.3267 0.1275; neighbours 7 S at 2.67–3.15 Å
Sn ×1 at 0.0012 0.9770 0.5004; neighbours 6 S at 2.52–2.61 Å
Sn ×1 at 0.9760 0.0157 0.9982; neighbours 6 S at 2.45–2.71 Å
Sn ×1 at 0.6681 0.3026 0.6592; neighbours 6 S at 2.45–2.70 Å
Sn ×1 at 0.3209 0.6473 0.3418; neighbours 6 S at 2.47–2.62 Å
Sn ×1 at 0.3646 0.7050 0.1383; neighbours 6 S at 2.41–3.35 Å
Sn ×1 at 0.6262 0.3322 0.8546; neighbours 6 S at 2.50–2.90 Å
S ×1 at 0.4650 0.4173 0.2805; neighbours 2 Sn at 2.48–3.35 Å, 3 Ca at 2.76–3.06 Å
S ×1 at 0.5399 0.9732 0.2537; neighbours 2 Sn at 2.48–2.55 Å, 2 Ca at 2.93–3.08 Å
S ×1 at 0.0340 0.5026 0.2166; neighbours 2 Sn at 2.47–2.62 Å, 2 Ca at 2.72–2.88 Å
S ×1 at 0.5241 0.5311 0.7175; neighbours 2 Sn at 2.45–2.90 Å, 2 Ca at 2.74–2.84 Å
S ×1 at 0.4708 0.0053 0.7541; neighbours 2 Sn at 2.48–2.54 Å, 1 Ca at 3.12 Å
S ×1 at 0.9726 0.4871 0.7803; neighbours 2 Sn at 2.50–2.65 Å, 2 Ca at 2.75–2.81 Å
S ×1 at 0.0668 0.8183 0.3747; neighbours 2 Sn at 2.53–2.61 Å, 2 Ca at 2.79 Å
S ×1 at 0.0288 0.3061 0.4163; neighbours 2 Sn at 2.61 Å, 3 Ca at 2.78–3.12 Å
S ×1 at 0.5776 0.7760 0.4635; neighbours 2 Sn at 2.47–2.58 Å, 2 Ca at 2.76–2.96 Å
S ×1 at 0.9253 0.1425 0.6225; neighbours 2 Sn at 2.53–2.59 Å, 2 Ca at 2.79–2.83 Å
S ×1 at 0.9639 0.6552 0.5812; neighbours 2 Sn at 2.52–2.70 Å, 3 Ca at 2.78–3.15 Å
S ×1 at 0.4167 0.1914 0.5343; neighbours 2 Sn at 2.49–2.52 Å, 2 Ca at 2.73–2.95 Å
S ×1 at 0.8302 0.3024 0.9785; neighbours 2 Sn at 2.50–2.62 Å, 2 Ca at 2.93 Å
S ×1 at 0.7151 0.7396 0.8947; neighbours 2 Sn at 2.48–2.64 Å, 2 Ca at 2.81–3.01 Å
S ×1 at 0.2170 0.1716 0.8785; neighbours 2 Sn at 2.53–2.57 Å, 2 Ca at 2.83 Å
S ×1 at 0.3068 0.9139 0.0335; neighbours 2 Sn at 2.41–2.71 Å, 2 Ca at 2.86–3.00 Å
S ×1 at 0.3151 0.3908 0.0565; neighbours 2 Sn at 2.43–2.64 Å, 2 Ca at 2.67–2.85 Å
S ×1 at 0.7990 0.8379 0.1199; neighbours 2 Sn at 2.45–2.70 Å, 2 Ca at 2.83–3.15 Å
Volume 115.0 Å³ per formula unit, formation energy -132 kcal/mol